Crystal structures (computed, machine-learned potential, ±1.2 kcal/mol per atom)

Ca10AlTi8NbSi10O50
Space group P-1 (No. 2), 80 atoms in the conventional cell
Cell: a = 6.537 Å, b = 7.032 Å, c = 21.911 Å, α = 86.78 °, β = 81.66 °, γ = 66.14 °
Ca ×2 at 0.1631 0.7417 0.6673; neighbours 8 O at 2.26–3.11 Å
Ca ×2 at 0.6339 0.2455 0.7329; neighbours 7 O at 2.26–2.63 Å
Ca ×2 at 0.7632 0.7362 0.4671; neighbours 8 O at 2.26–3.07 Å
Ca ×2 at 0.9793 0.7469 0.0673; neighbours 7 O at 2.26–2.64 Å
Ca ×2 at 0.4350 0.2643 0.1317; neighbours 8 O at 2.28–3.09 Å
Ti ×2 at 0.1018 0.9849 0.7987; neighbours 6 O at 1.75–2.02 Å
Ti ×2 at 0.7002 0.9843 0.5981; neighbours 6 O at 1.75–2.02 Å
Ti ×2 at 0.6989 0.4845 0.6019; neighbours 6 O at 1.75–2.02 Å
Ti ×2 at 0.9004 0.5147 0.1983; neighbours 6 O at 1.75–2.02 Å
Nb ×1 at 0.5000 0.0000 0.0000; neighbours 6 O at 1.87–2.04 Å
Al ×1 at 0.5000 0.5000 0.0000; neighbours 6 O at 1.83–1.97 Å
Si ×2 at 0.1635 0.2481 0.6730; neighbours 4 O at 1.63 Å
Si ×2 at 0.6354 0.7481 0.7274; neighbours 4 O at 1.63 Å
Si ×2 at 0.7655 0.2477 0.4728; neighbours 4 O at 1.63 Å
Si ×2 at 0.9539 0.2577 0.0725; neighbours 4 O at 1.61–1.65 Å
Si ×2 at 0.4363 0.7452 0.1270; neighbours 4 O at 1.62–1.65 Å
O ×2 at 0.4285 0.9085 0.7746; neighbours 1 Si at 1.63 Å, 1 Ti at 1.98 Å, 1 Ca at 2.42 Å
O ×2 at 0.2459 0.3790 0.7161; neighbours 1 Si at 1.64 Å, 1 Ti at 2.01 Å, 2 Ca at 2.40–2.59 Å
O ×2 at 0.1109 0.7512 0.7716; neighbours 2 Ti at 1.75–1.97 Å, 1 Ca at 2.26 Å
O ×2 at 0.0410 0.1148 0.7150; neighbours 1 Si at 1.63 Å, 1 Ti at 2.02 Å, 2 Ca at 2.42–2.64 Å
O ×2 at 0.7992 0.5865 0.7736; neighbours 1 Si at 1.63 Å, 1 Ti at 1.98 Å, 1 Ca at 2.40 Å
O ×2 at 0.0000 0.4143 0.6274; neighbours 1 Si at 1.63 Å, 1 Ti at 1.98 Å, 2 Ca at 2.41–3.11 Å
O ×2 at 0.7573 0.8809 0.6846; neighbours 1 Si at 1.64 Å, 1 Ti at 2.02 Å, 2 Ca at 2.41–2.59 Å
O ×2 at 0.6865 0.2496 0.6287; neighbours 2 Ti at 1.75–1.98 Å, 1 Ca at 2.26 Å
O ×2 at 0.0267 0.9088 0.5748; neighbours 1 Si at 1.63 Å, 1 Ti at 1.97 Å, 1 Ca at 2.39 Å
O ×2 at 0.5518 0.6169 0.6849; neighbours 1 Si at 1.63 Å, 1 Ti at 2.01 Å, 2 Ca at 2.41–2.63 Å
O ×2 at 0.8480 0.3784 0.5161; neighbours 1 Si at 1.64 Å, 1 Ti at 2.02 Å, 2 Ca at 2.41–2.56 Å
O ×2 at 0.3716 0.0924 0.6254; neighbours 1 Si at 1.63 Å, 1 Ti at 1.98 Å, 1 Ca at 2.39 Å
O ×2 at 0.7128 0.7490 0.5713; neighbours 2 Ti at 1.75–1.97 Å, 1 Ca at 2.26 Å
O ×2 at 0.6424 0.1150 0.5148; neighbours 1 Si at 1.63 Å, 1 Ti at 2.01 Å, 2 Ca at 2.40–2.68 Å
O ×2 at 0.3979 0.5862 0.5727; neighbours 1 Si at 1.63 Å, 1 Ti at 1.99 Å, 2 Ca at 2.41–3.07 Å
O ×2 at 0.2272 0.9059 0.1733; neighbours 1 Si at 1.63 Å, 1 Ti at 1.98 Å, 1 Ca at 2.39 Å
O ×2 at 0.0435 0.3856 0.1145; neighbours 1 Si at 1.64 Å, 1 Ti at 2.02 Å, 2 Ca at 2.43–2.58 Å
O ×2 at 0.9111 0.7504 0.1712; neighbours 2 Ti at 1.75–1.98 Å, 1 Ca at 2.26 Å
O ×2 at 0.8387 0.1204 0.1156; neighbours 1 Si at 1.63 Å, 1 Ti at 2.01 Å, 2 Ca at 2.39–2.64 Å
O ×2 at 0.5981 0.5847 0.1738; neighbours 1 Si at 1.63 Å, 1 Ti at 1.98 Å, 2 Ca at 2.41–3.09 Å
O ×2 at 0.7939 0.4113 0.0255; neighbours 1 Si at 1.61 Å, 1 Al at 1.92 Å, 1 Ca at 2.37 Å
O ×2 at 0.5602 0.8825 0.0858; neighbours 1 Si at 1.65 Å, 1 Nb at 2.04 Å, 2 Ca at 2.49–2.68 Å
O ×2 at 0.4857 0.2538 0.0268; neighbours 1 Al at 1.83 Å, 1 Nb at 1.87 Å, 1 Ca at 2.28 Å
O ×2 at 0.8341 0.9090 0.9734; neighbours 1 Si at 1.65 Å, 1 Nb at 2.02 Å, 1 Ca at 2.42 Å
O ×2 at 0.3599 0.6153 0.0829; neighbours 1 Si at 1.62 Å, 1 Al at 1.97 Å, 2 Ca at 2.35–2.52 Å
Volume 911.4 Å³ per formula unit, formation energy -6227 kcal/mol

CaNdAl3O7
Space group Cmm2 (No. 35), 48 atoms in the conventional cell
Cell: a = 10.845 Å, b = 11.018 Å, c = 5.086 Å
Ca ×4 at 0.1597 0.0000 0.5153; neighbours 8 O at 2.41–2.91 Å
Nd ×4 at 0.0000 0.3366 0.4922; neighbours 8 O at 2.37–2.81 Å
Al ×4 at 0.3543 0.0000 0.9597; neighbours 4 O at 1.73–1.75 Å
Al ×4 at 0.0000 0.1419 0.0422; neighbours 4 O at 1.72–1.76 Å
Al ×4 at 0.2500 0.7500 0.9952; neighbours 4 O at 1.75 Å
O ×8 at 0.2883 0.8749 0.7999; neighbours 2 Al at 1.75 Å, 1 Ca at 2.44 Å, 1 Nd at 2.81 Å
O ×8 at 0.1236 0.2168 0.1966; neighbours 2 Al at 1.75 Å, 1 Nd at 2.41 Å, 1 Ca at 2.91 Å
O ×4 at 0.3635 0.0000 0.2996; neighbours 1 Al at 1.73 Å, 1 Ca at 2.47 Å, 2 Nd at 2.53 Å
O ×4 at 0.0000 0.1453 0.7032; neighbours 1 Al at 1.72 Å, 1 Nd at 2.37 Å, 2 Ca at 2.54 Å
O ×2 at 0.0000 0.0000 0.1864; neighbours 2 Al at 1.73 Å, 2 Ca at 2.41 Å
O ×2 at 0.5000 0.0000 0.8129; neighbours 2 Al at 1.75 Å, 2 Nd at 2.43 Å
Volume 151.9 Å³ per formula unit, formation energy -983 kcal/mol

CaNi2Al8
Space group Pbam (No. 55), 44 atoms in the conventional cell
Cell: a = 12.511 Å, b = 14.478 Å, c = 3.934 Å
Ca ×4 at 0.3409 0.6820 0.0000; neighbours 13 Al at 3.11–3.38 Å, 2 Ca at 3.93 Å
Al ×2 at 0.0000 0.0000 0.0000; neighbours 2 Ni at 2.38 Å, 8 Al at 2.76–2.88 Å, 2 Ca at 3.30 Å
Al ×2 at 0.0000 0.5000 0.5000; neighbours 4 Ni at 2.43 Å, 8 Al at 2.67–2.87 Å
Al ×4 at 0.3405 0.9558 0.0000; neighbours 3 Ni at 2.45–2.54 Å, 4 Al at 2.87–3.00 Å
Al ×4 at 0.0982 0.7467 0.0000; neighbours 2 Ni at 2.35–2.38 Å, 8 Al at 2.79–2.88 Å, 2 Ca at 3.18–3.38 Å
Al ×4 at 0.2383 0.8264 0.5000; neighbours 2 Ni at 2.50 Å, 7 Al at 2.67–3.00 Å, 2 Ca at 3.15 Å
Al ×4 at 0.4516 0.8198 0.5000; neighbours 2 Ni at 2.55 Å, 6 Al at 2.67–2.86 Å, 2 Ca at 3.13 Å
Al ×4 at 0.1620 0.6198 0.5000; neighbours 2 Ni at 2.56 Å, 5 Al at 2.65–2.81 Å, 2 Ca at 3.11 Å
Al ×4 at 0.3325 0.5110 0.5000; neighbours 2 Ni at 2.51 Å, 6 Al at 2.65–2.98 Å, 2 Ca at 3.16 Å
Al ×4 at 0.0244 0.8676 0.5000; neighbours 2 Ni at 2.60 Å, 8 Al at 2.74–2.98 Å, 2 Ca at 3.11 Å
Ni ×4 at 0.0348 0.5942 0.0000; neighbours 9 Al at 2.35–2.56 Å, 1 Ni at 2.86 Å
Ni ×4 at 0.1543 0.9039 0.0000; neighbours 9 Al at 2.38–2.60 Å
Volume 178.1 Å³ per formula unit, formation energy -99 kcal/mol

Ca2NiAlO5
Space group Ima2 (No. 46), 36 atoms in the conventional cell
Cell: a = 14.190 Å, b = 5.554 Å, c = 5.209 Å
Ca ×8 at 0.8925 0.0319 0.9964; neighbours 8 O at 2.29–2.82 Å
Al ×4 at 0.7500 0.5784 0.9570; neighbours 4 O at 1.74–1.79 Å
Ni ×4 at 0.0000 0.0000 0.5070; neighbours 6 O at 1.91–2.08 Å
O ×4 at 0.7500 0.6412 0.6204; neighbours 2 Al at 1.78 Å, 2 Ca at 2.33 Å
O ×8 at 0.8559 0.0672 0.5263; neighbours 1 Al at 1.74 Å, 1 Ni at 2.08 Å, 3 Ca at 2.29–2.82 Å
O ×8 at 0.5168 0.7544 0.2533; neighbours 2 Ni at 1.91 Å, 4 Ca at 2.41–2.51 Å
Volume 102.6 Å³ per formula unit, formation energy -567 kcal/mol